## Crystal structure (computed, machine-learned potential, ±1.2 kcal/mol per atom)

KCoH2CN4O7
Space group P2_1/m (No. 11), 32 atoms in the conventional cell
Cell: a = 5.913 Å, b = 8.160 Å, c = 9.173 Å, β = 97.53 °
K ×2 at 0.1627 0.7500 0.0716; neighbours 8 O at 2.71–3.51 Å
Co ×2 at 0.8328 0.7500 0.5747; neighbours 2 O at 1.86 Å, 4 N at 1.96–2.49 Å
H ×4 at 0.4587 0.4784 0.9719
C ×2 at 0.2157 0.2500 0.6785; neighbours 3 O at 1.21–1.33 Å
N ×4 at 0.8402 0.9223 0.7237; neighbours 2 O at 1.23 Å, 1 Co at 1.96 Å
N ×2 at 0.2291 0.7500 0.5866; neighbours 1 N at 1.09 Å, 1 Co at 2.33 Å
N ×2 at 0.4111 0.7500 0.5760; neighbours 1 N at 1.09 Å, 1 Co at 2.49 Å
O ×4 at 0.6960 0.0308 0.6948; neighbours 1 N at 1.23 Å, 1 K at 2.83 Å
O ×4 at 0.9786 0.5720 0.8360; neighbours 1 N at 1.23 Å, 2 K at 2.71–2.92 Å
O ×4 at 0.1937 0.3814 0.5920; neighbours 1 C at 1.33 Å, 1 Co at 1.86 Å
O ×2 at 0.7515 0.7500 0.1881; neighbours 1 C at 1.21 Å, 2 K at 2.78–3.51 Å
Volume 219.4 Å³ per formula unit, formation energy -236 kcal/mol